# Relaxed crystal structure (calculated, machine-learned potential, ±0.03 eV/atom)

Ba2Cu4GdO8
Space group Cmmm (No. 65), 30 atoms in the conventional cell
Cell: a = 3.862 Å, b = 27.104 Å, c = 3.845 Å
Ba ×4 at 0.5000 0.3646 0.5000
Gd ×2 at 0.0000 0.0000 0.5000
Cu ×4 at 0.5000 0.0623 0.0000
Cu ×4 at 0.5000 0.2130 0.0000
O ×4 at 0.5000 0.1456 0.0000
O ×4 at 0.5000 0.4468 0.0000
O ×4 at 0.5000 0.2821 0.0000
O ×4 at 0.5000 0.0533 0.5000
Volume 201.2 Å³ per formula unit, formation energy -1.931 eV/atom


# Relaxed crystal structures (±0.7 kcal/mol per atom)

### Ba4Cu3GdO9
Space group Pm-3n (No. 223), 34 atoms in the conventional cell
Cell: a = 8.079 Å
Ba ×8 at 0.7500 0.7500 0.7500; neighbours 9 O at 2.86 Å
Gd ×2 at 0.5000 0.5000 0.5000; neighbours 6 O at 2.22 Å
Cu ×6 at 0.5000 0.0000 0.0000; neighbours 4 O at 1.82–2.02 Å
O ×12 at 0.7747 0.5000 0.5000; neighbours 1 Cu at 1.82 Å, 1 Gd at 2.22 Å, 4 Ba at 2.86 Å
O ×6 at 0.7500 0.5000 0.0000; neighbours 2 Cu at 2.02 Å, 4 Ba at 2.86 Å
Volume 263.7 Å³ per formula unit, formation energy -900 kcal/mol
Same arrangement of atoms: Ba4Cu3SnO9, Ba4Cu3HoO9, Ba4Cu3CeO9, Ba4Cu3SmO9

### Ba2Cu3GdSO6
Space group Pmm2 (No. 25), 13 atoms in the conventional cell
Cell: a = 3.821 Å, b = 4.071 Å, c = 12.134 Å
Ba ×1 at 0.5000 0.5000 0.2094; neighbours 8 O at 2.85–2.92 Å, 2 S at 2.98 Å
Ba ×1 at 0.5000 0.5000 0.7999; neighbours 8 O at 2.81–3.02 Å, 2 S at 3.29 Å
Gd ×1 at 0.5000 0.5000 0.5050; neighbours 8 O at 2.39–2.52 Å
Cu ×1 at 0.0000 0.0000 0.3737; neighbours 4 O at 1.91–2.04 Å
Cu ×1 at 0.0000 0.0000 0.6398; neighbours 5 O at 1.93–2.28 Å
Cu ×1 at 0.0000 0.0000 0.9797; neighbours 2 O at 1.85–1.93 Å, 2 S at 2.10 Å
S ×1 at 0.0000 0.5000 0.0207; neighbours 2 Cu at 2.10 Å, 4 Ba at 2.98–3.29 Å
O ×1 at 0.5000 0.0000 0.3820; neighbours 2 Cu at 1.91 Å, 2 Gd at 2.52 Å, 2 Ba at 2.92 Å
O ×1 at 0.5000 0.0000 0.6163; neighbours 2 Cu at 1.93 Å, 2 Gd at 2.44 Å, 2 Ba at 3.02 Å
O ×1 at 0.0000 0.5000 0.3838; neighbours 2 Cu at 2.04 Å, 2 Gd at 2.41 Å, 2 Ba at 2.85 Å
O ×1 at 0.0000 0.5000 0.6232; neighbours 2 Cu at 2.05 Å, 2 Gd at 2.39 Å, 2 Ba at 2.87 Å
O ×1 at 0.0000 0.0000 0.1391; neighbours 1 Cu at 1.93 Å, 4 Ba at 2.92 Å
O ×1 at 0.0000 0.0000 0.8274; neighbours 2 Cu at 1.85–2.28 Å, 4 Ba at 2.81 Å
Volume 188.7 Å³ per formula unit, formation energy -574 kcal/mol

### Ba10Cu15Gd4YO35
Space group Pmmm (No. 47), 65 atoms in the conventional cell
Cell: a = 3.871 Å, b = 11.633 Å, c = 19.077 Å
Ba ×4 at 0.0000 0.6826 0.6996; neighbours 10 O at 2.73–2.97 Å
Ba ×4 at 0.0000 0.6824 0.8999; neighbours 10 O at 2.73–2.97 Å
Ba ×2 at 0.0000 0.6834 0.5000; neighbours 10 O at 2.73–2.98 Å
Gd ×2 at 0.0000 0.0000 0.6995; neighbours 8 O at 2.39–2.41 Å
Gd ×2 at 0.0000 0.0000 0.8999; neighbours 8 O at 2.39–2.41 Å
Y ×1 at 0.0000 0.0000 0.5000; neighbours 8 O at 2.37–2.40 Å
Cu ×4 at 0.5000 0.8543 0.5994; neighbours 5 O at 1.92–2.28 Å
Cu ×4 at 0.5000 0.8532 0.7997; neighbours 5 O at 1.93–2.26 Å
Cu ×2 at 0.5000 0.8531 0.0000; neighbours 5 O at 1.93–2.26 Å
Cu ×2 at 0.5000 0.5000 0.5997; neighbours 4 O at 1.85–1.94 Å
Cu ×2 at 0.5000 0.5000 0.7998; neighbours 4 O at 1.85–1.94 Å
Cu ×1 at 0.5000 0.5000 0.0000; neighbours 4 O at 1.85–1.94 Å
O ×4 at 0.5000 0.6586 0.5998; neighbours 2 Cu at 1.85–2.28 Å, 4 Ba at 2.73 Å
O ×4 at 0.5000 0.6586 0.7998; neighbours 2 Cu at 1.85–2.26 Å, 4 Ba at 2.73 Å
O ×2 at 0.5000 0.6586 0.0000; neighbours 2 Cu at 1.85–2.26 Å, 4 Ba at 2.73 Å
O ×4 at 0.0000 0.8769 0.5990; neighbours 2 Cu at 1.95 Å, 1 Y at 2.37 Å, 1 Gd at 2.39 Å, 2 Ba at 2.94–2.97 Å
O ×4 at 0.0000 0.8760 0.7998; neighbours 2 Cu at 1.95 Å, 2 Gd at 2.39 Å, 2 Ba at 2.95 Å
O ×2 at 0.0000 0.8760 0.0000; neighbours 2 Cu at 1.95 Å, 2 Gd at 2.39 Å, 2 Ba at 2.95 Å
O ×2 at 0.0000 0.5000 0.6001; neighbours 2 Cu at 1.94 Å, 4 Ba at 2.85 Å
O ×2 at 0.0000 0.5000 0.7998; neighbours 2 Cu at 1.94 Å, 4 Ba at 2.85 Å
O ×1 at 0.0000 0.5000 0.0000; neighbours 2 Cu at 1.94 Å, 4 Ba at 2.86 Å
O ×4 at 0.5000 0.8763 0.6996; neighbours 2 Cu at 1.93 Å, 2 Gd at 2.41 Å, 2 Ba at 2.97 Å
O ×4 at 0.5000 0.8763 0.8999; neighbours 2 Cu at 1.93 Å, 2 Gd at 2.41 Å, 2 Ba at 2.97 Å
O ×2 at 0.5000 0.8787 0.5000; neighbours 2 Cu at 1.92 Å, 2 Y at 2.40 Å, 2 Ba at 2.98 Å
Volume 859.1 Å³ per formula unit, formation energy -3139 kcal/mol

### Ba10Cu15Gd2Y3O35
Space group P2/m (No. 10), 65 atoms in the conventional cell
Cell: a = 5.428 Å, b = 11.621 Å, c = 13.798 Å, β = 100.48 °
Ba ×4 at 0.3001 0.1828 0.1002; neighbours 10 O at 2.73–2.98 Å
Ba ×2 at 0.5000 0.1836 0.5000; neighbours 10 O at 2.73–2.98 Å
Ba ×4 at 0.9001 0.1835 0.3003; neighbours 10 O at 2.72–2.98 Å
Gd ×2 at 0.6999 0.5000 0.8995; neighbours 8 O at 2.39–2.41 Å
Y ×2 at 0.0997 0.5000 0.6993; neighbours 8 O at 2.37–2.40 Å
Y ×1 at 0.5000 0.5000 0.5000; neighbours 8 O at 2.37–2.39 Å
Cu ×4 at 0.8002 0.3538 0.1004; neighbours 5 O at 1.92–2.27 Å
Cu ×2 at 0.0000 0.3553 0.5000; neighbours 5 O at 1.92–2.28 Å
Cu ×4 at 0.4003 0.3548 0.3005; neighbours 5 O at 1.92–2.28 Å
Cu ×2 at 0.8001 0.0000 0.1002; neighbours 4 O at 1.84–1.93 Å
Cu ×1 at 0.0000 0.0000 0.5000; neighbours 4 O at 1.84–1.93 Å
Cu ×2 at 0.4001 0.0000 0.3002; neighbours 4 O at 1.84–1.93 Å
O ×4 at 0.8001 0.1587 0.1001; neighbours 2 Cu at 1.84–2.27 Å, 4 Ba at 2.73 Å
O ×2 at 0.0000 0.1587 0.5000; neighbours 2 Cu at 1.84–2.28 Å, 4 Ba at 2.72 Å
O ×4 at 0.4001 0.1587 0.3002; neighbours 2 Cu at 1.84–2.28 Å, 4 Ba at 2.73 Å
O ×2 at 0.5000 0.3758 0.0000; neighbours 2 Cu at 1.95 Å, 2 Gd at 2.39 Å, 2 Ba at 2.94 Å
O ×4 at 0.7001 0.3779 0.4002; neighbours 2 Cu at 1.95 Å, 2 Y at 2.37 Å, 2 Ba at 2.95 Å
O ×4 at 0.0989 0.3769 0.2010; neighbours 2 Cu at 1.95 Å, 1 Y at 2.38 Å, 1 Gd at 2.39 Å, 2 Ba at 2.94–2.96 Å
O ×1 at 0.5000 0.0000 0.0000; neighbours 2 Cu at 1.93 Å, 4 Ba at 2.85 Å
O ×2 at 0.6999 0.0000 0.4003; neighbours 2 Cu at 1.93 Å, 4 Ba at 2.86 Å
O ×2 at 0.1004 0.0000 0.2001; neighbours 2 Cu at 1.93 Å, 4 Ba at 2.85 Å
O ×2 at 0.0000 0.3761 0.0000; neighbours 2 Cu at 1.93 Å, 2 Gd at 2.41 Å, 2 Ba at 2.96 Å
O ×4 at 0.3983 0.3773 0.7991; neighbours 2 Cu at 1.92 Å, 1 Y at 2.40 Å, 1 Gd at 2.41 Å, 2 Ba at 2.96–2.98 Å
O ×4 at 0.7999 0.3784 0.5998; neighbours 2 Cu at 1.92 Å, 2 Y at 2.39 Å, 2 Ba at 2.98 Å
Volume 855.7 Å³ per formula unit, formation energy -3150 kcal/mol

### Ba10Cu15GdY4O35
Space group Pmmm (No. 47), 65 atoms in the conventional cell
Cell: a = 3.806 Å, b = 3.862 Å, c = 58.124 Å
Ba ×2 at 0.5000 0.0000 0.9363; neighbours 10 O at 2.73–2.97 Å
Ba ×2 at 0.5000 0.0000 0.1370; neighbours 10 O at 2.73–2.97 Å
Ba ×2 at 0.5000 0.0000 0.3368; neighbours 10 O at 2.73–2.97 Å
Ba ×2 at 0.5000 0.0000 0.5368; neighbours 10 O at 2.73–2.97 Å
Ba ×2 at 0.5000 0.0000 0.7367; neighbours 10 O at 2.73–2.97 Å
Gd ×1 at 0.5000 0.0000 0.0000; neighbours 8 O at 2.39–2.41 Å
Y ×2 at 0.5000 0.0000 0.2001; neighbours 8 O at 2.37–2.39 Å
Y ×2 at 0.5000 0.0000 0.4000; neighbours 8 O at 2.37–2.39 Å
Cu ×2 at 0.0000 0.5000 0.9705; neighbours 5 O at 1.92–2.26 Å
Cu ×2 at 0.0000 0.5000 0.1713; neighbours 5 O at 1.92–2.29 Å
Cu ×2 at 0.0000 0.5000 0.3711; neighbours 5 O at 1.92–2.29 Å
Cu ×2 at 0.0000 0.5000 0.5711; neighbours 5 O at 1.92–2.29 Å
Cu ×2 at 0.0000 0.5000 0.7710; neighbours 5 O at 1.92–2.29 Å
Cu ×2 at 0.0000 0.5000 0.8998; neighbours 4 O at 1.84–1.93 Å
Cu ×2 at 0.0000 0.5000 0.3000; neighbours 4 O at 1.84–1.93 Å
Cu ×1 at 0.0000 0.5000 0.5000; neighbours 4 O at 1.84–1.93 Å
O ×2 at 0.0000 0.0000 0.9751; neighbours 2 Cu at 1.95 Å, 2 Gd at 2.39 Å, 2 Ba at 2.95 Å
O ×2 at 0.0000 0.0000 0.1757; neighbours 2 Cu at 1.95 Å, 2 Y at 2.37 Å, 2 Ba at 2.95 Å
O ×2 at 0.0000 0.0000 0.3756; neighbours 2 Cu at 1.95 Å, 2 Y at 2.37 Å, 2 Ba at 2.95 Å
O ×2 at 0.0000 0.0000 0.5756; neighbours 2 Cu at 1.95 Å, 2 Y at 2.37 Å, 2 Ba at 2.95 Å
O ×2 at 0.0000 0.0000 0.7755; neighbours 2 Cu at 1.95 Å, 2 Y at 2.37 Å, 2 Ba at 2.95 Å
O ×2 at 0.0000 0.5000 0.9316; neighbours 2 Cu at 1.85–2.26 Å, 4 Ba at 2.73 Å
O ×2 at 0.0000 0.5000 0.1319; neighbours 2 Cu at 1.84–2.29 Å, 4 Ba at 2.73 Å
O ×2 at 0.0000 0.5000 0.3318; neighbours 2 Cu at 1.84–2.29 Å, 4 Ba at 2.73 Å
O ×2 at 0.0000 0.5000 0.5317; neighbours 2 Cu at 1.84–2.29 Å, 4 Ba at 2.73 Å
O ×2 at 0.0000 0.5000 0.7317; neighbours 2 Cu at 1.85–2.29 Å, 4 Ba at 2.73 Å
O ×2 at 0.0000 0.0000 0.8998; neighbours 2 Cu at 1.93 Å, 4 Ba at 2.85 Å
O ×2 at 0.0000 0.0000 0.3000; neighbours 2 Cu at 1.93 Å, 4 Ba at 2.86 Å
O ×1 at 0.0000 0.0000 0.5000; neighbours 2 Cu at 1.93 Å, 4 Ba at 2.86 Å
O ×2 at 0.5000 0.5000 0.9752; neighbours 2 Cu at 1.92 Å, 2 Gd at 2.41 Å, 2 Ba at 2.97 Å
O ×2 at 0.5000 0.5000 0.1758; neighbours 2 Cu at 1.92 Å, 2 Y at 2.39 Å, 2 Ba at 2.97 Å
O ×2 at 0.5000 0.5000 0.3757; neighbours 2 Cu at 1.92 Å, 2 Y at 2.39 Å, 2 Ba at 2.97 Å
O ×2 at 0.5000 0.5000 0.5757; neighbours 2 Cu at 1.92 Å, 2 Y at 2.39 Å, 2 Ba at 2.97 Å
O ×2 at 0.5000 0.5000 0.7756; neighbours 2 Cu at 1.92 Å, 2 Y at 2.39 Å, 2 Ba at 2.97 Å
Volume 854.4 Å³ per formula unit, formation energy -3156 kcal/mol

### BaGdCuTe3
Space group Cmcm (No. 63), 24 atoms in the conventional cell
Cell: a = 4.408 Å, b = 14.736 Å, c = 11.341 Å
Ba ×4 at 0.5000 0.2501 0.7500; neighbours 8 Te at 3.43–3.89 Å, 3 Cu at 3.89–4.16 Å, 2 Ba at 4.41 Å, 2 Gd at 4.65 Å
Gd ×4 at 0.0000 0.0000 0.0000; neighbours 6 Te at 3.03–3.09 Å, 4 Cu at 3.62 Å, 2 Gd at 4.41 Å, 2 Ba at 4.65 Å
Cu ×4 at 0.0000 0.4675 0.7500; neighbours 4 Te at 2.66–2.69 Å, 4 Gd at 3.62 Å, 3 Ba at 3.89–4.16 Å
Te ×8 at 0.0000 0.3611 0.9390; neighbours 1 Cu at 2.66 Å, 2 Gd at 3.09 Å, 3 Ba at 3.48–3.89 Å
Te ×4 at 0.0000 0.0717 0.7500; neighbours 2 Cu at 2.69 Å, 2 Gd at 3.03 Å, 2 Ba at 3.43 Å
Volume 184.2 Å³ per formula unit, formation energy -207 kcal/mol


# Relaxed crystal structures (±0.03 eV/atom)

BaGdInWO6
Space group P4_2/mmc (No. 131), 20 atoms in the conventional cell
Cell: a = 5.933 Å, c = 8.404 Å
Ba ×2 at 0.5000 0.5000 0.7500; neighbours 12 O at 2.93–2.97 Å
Gd ×2 at 0.5000 0.0000 0.0000; neighbours 6 O at 2.27 Å
In ×2 at 0.0000 0.0000 0.2500; neighbours 4 O at 2.97 Å
W ×2 at 0.5000 0.0000 0.5000; neighbours 6 O at 1.92 Å
O ×8 at 0.2782 0.7633 0.5000; neighbours 1 W at 1.92 Å, 1 Gd at 2.27 Å, 2 Ba at 2.93 Å
O ×4 at 0.5000 0.0000 0.7288; neighbours 1 W at 1.92 Å, 1 Gd at 2.28 Å, 2 Ba at 2.97 Å, 2 In at 2.97 Å
Volume 147.9 Å³ per formula unit, formation energy -2.694 eV/atom
Same arrangement of atoms: BaTbInWO6

Ba3GdIrRuO9
Space group P6_3mc (No. 186), 30 atoms in the conventional cell
Cell: a = 5.877 Å, c = 14.565 Å
Ba ×2 at 0.3333 0.6667 0.9064; neighbours 12 O at 2.88–3.08 Å
Ba ×2 at 0.6667 0.3333 0.0975; neighbours 12 O at 2.87–3.17 Å
Ba ×2 at 0.0000 0.0000 0.2497; neighbours 12 O at 2.94–2.97 Å
Gd ×2 at 0.0000 0.0000 0.0009; neighbours 6 O at 2.20–2.24 Å
Ir ×2 at 0.3333 0.6667 0.1652; neighbours 6 O at 1.96–2.03 Å, 1 Ru at 2.48 Å
Ru ×2 at 0.6667 0.3333 0.8357; neighbours 6 O at 1.92–2.02 Å, 1 Ir at 2.48 Å
O ×6 at 0.0192 0.5096 0.2514; neighbours 1 Ru at 2.02 Å, 1 Ir at 2.03 Å, 4 Ba at 2.87–2.94 Å
O ×6 at 0.6456 0.8228 0.4094; neighbours 1 Ru at 1.92 Å, 1 Gd at 2.24 Å, 4 Ba at 2.94–3.17 Å
O ×6 at 0.3533 0.1767 0.5874; neighbours 1 Ir at 1.96 Å, 1 Gd at 2.20 Å, 4 Ba at 2.94–3.08 Å
Volume 217.9 Å³ per formula unit, formation energy -2.411 eV/atom
Same arrangement of atoms: Ba3NdIrRuO9, Ba3TbIrRuO9, Ba3PrIrRuO9, Ba3TmIrRuO9


# Crystal structures of Ba2GdBiO6 (±1.5 kcal/mol)

A) Fm-3m, 159.4 Å³ per formula unit, energy above the lowest 0.8 kcal/mol
   Ba: 12 O at 3.04 Å
   Gd: 6 O at 2.23 Å
   Bi: 6 O at 2.07 Å
   O: 1 Bi at 2.07 Å, 1 Gd at 2.23 Å, 4 Ba at 3.04 Å
B) Pn-3, 159.0 Å³ per formula unit, energy above the lowest 0.0 kcal/mol
   Ba: 12 O at 3.04 Å
   Ba: 12 O at 2.82–3.26 Å
   Gd: 6 O at 2.24 Å
   Bi: 6 O at 2.08 Å
   O: 1 Bi at 2.08 Å, 1 Gd at 2.24 Å, 4 Ba at 2.82–3.26 Å